## Crystal structures of Li5Mn5O12 (calculated, machine-learned potential, ±7 meV/atom)

1) P1, 204.6 Å³ per formula unit, relative energy 1 meV/atom
   Li: 5 to 6 O at 1.94–2.44 Å
   Mn: 6 O at 1.86–2.16 Å, 0 to 2 Mn at 2.80 Å
   O: 2 to 3 Mn at 1.86–2.16 Å, 1 to 3 Li at 1.94–2.44 Å
2) P-1, 215.4 Å³ per formula unit, relative energy 0 meV/atom
   Li: 4 to 6 O at 1.91–2.13 Å
   Mn: 6 O at 1.87–2.10 Å
   O: 2 to 3 Mn at 1.87–2.10 Å, 0 to 3 Li at 1.91–2.13 Å
3) P1, 195.0 Å³ per formula unit, relative energy 4 meV/atom
   Li: 5 to 6 O at 1.90–2.47 Å
   Mn: 6 O at 1.81–2.24 Å, 0 to 2 Mn at 2.77–2.81 Å
   O: 2 to 3 Mn at 1.81–2.24 Å, 1 to 4 Li at 1.90–2.47 Å


## Crystal structures of Li5Mn6B6O18 (±20 kJ/mol)

A) Cc, 353.3 Å³ per formula unit, energy above the lowest 0.0 kJ/mol; a = 15.483 Å, b = 8.985 Å, c = 11.489 Å, β = 117.8 °
   Li: 4 O at 1.81–2.16 Å
   Mn: 5 O at 1.90–2.31 Å
   B: 3 O at 1.35–1.42 Å
   O: 1 B at 1.35–1.42 Å, 1 to 2 Mn at 1.90–2.31 Å, 0 to 2 Li at 1.81–2.16 Å
B) P1, 354.8 Å³ per formula unit, energy above the lowest 30.9 kJ/mol; a = 8.093 Å, b = 8.636 Å, c = 12.442 Å, α = 109.9 °, β = 90.2 °, γ = 117.8 °
   Li: 4 O at 1.84–2.09 Å
   Mn: 5 O at 1.90–2.26 Å
   B: 3 O at 1.34–1.40 Å
   O: 1 B at 1.34–1.40 Å, 0 to 2 Li at 1.84–2.09 Å, 1 to 2 Mn at 1.90–2.26 Å
C) Cm, 355.2 Å³ per formula unit, energy above the lowest 44.3 kJ/mol; a = 16.144 Å, b = 12.416 Å, c = 8.178 Å, β = 119.9 °
   Li: 4 O at 1.88–2.04 Å
   Mn: 5 O at 1.94–2.34 Å
   B: 3 O at 1.34–1.46 Å
   O: 1 B at 1.34–1.46 Å, 1 to 2 Mn at 1.94–2.34 Å, 0 to 2 Li at 1.88–2.04 Å
D) P1, 356.4 Å³ per formula unit, energy above the lowest 16.0 kJ/mol; a = 5.100 Å, b = 6.055 Å, c = 11.832 Å, α = 84.6 °, β = 78.5 °, γ = 87.6 °
   Li: 4 O at 1.86–2.04 Å
   Mn: 5 O at 1.91–2.30 Å
   B: 3 O at 1.34–1.44 Å
   O: 1 B at 1.34–1.44 Å, 1 to 2 Mn at 1.91–2.30 Å, 0 to 2 Li at 1.86–2.04 Å
E) P1, 356.5 Å³ per formula unit, energy above the lowest 23.7 kJ/mol; a = 5.107 Å, b = 7.813 Å, c = 9.518 Å, α = 75.3 °, β = 76.2 °, γ = 88.3 °
   Li: 4 O at 1.87–2.05 Å
   Mn: 5 O at 1.90–2.38 Å
   B: 3 O at 1.35–1.43 Å
   O: 1 B at 1.35–1.43 Å, 1 to 2 Mn at 1.90–2.38 Å, 0 to 2 Li at 1.87–2.05 Å
F) P1, 353.4 Å³ per formula unit, energy above the lowest 30.8 kJ/mol; a = 8.053 Å, b = 8.621 Å, c = 12.442 Å, α = 109.5 °, β = 90.5 °, γ = 117.7 °
   Li: 4 O at 1.85–2.05 Å
   Mn: 5 O at 1.88–2.31 Å
   B: 3 O at 1.35–1.41 Å
   O: 1 B at 1.35–1.41 Å, 0 to 2 Li at 1.85–2.05 Å, 1 to 2 Mn at 1.88–2.31 Å
G) P1, 356.4 Å³ per formula unit, energy above the lowest 5.8 kJ/mol; a = 5.166 Å, b = 6.051 Å, c = 12.658 Å, α = 84.4 °, β = 88.5 °, γ = 64.8 °
   Li: 4 O at 1.87–2.04 Å
   Mn: 5 O at 1.89–2.36 Å
   B: 3 O at 1.35–1.41 Å
   O: 1 B at 1.35–1.41 Å, 0 to 2 Li at 1.87–2.04 Å, 1 to 2 Mn at 1.89–2.36 Å
H) Pm, 355.3 Å³ per formula unit, energy above the lowest 47.3 kJ/mol; a = 8.072 Å, b = 12.427 Å, c = 8.129 Å, β = 119.4 °
   Li: 4 O at 1.88–2.03 Å
   Mn: 5 O at 1.92–2.37 Å
   B: 3 O at 1.34–1.44 Å
   O: 1 B at 1.34–1.44 Å, 0 to 2 Li at 1.88–2.03 Å, 1 to 2 Mn at 1.92–2.37 Å


## Crystal structures of Li5Mn9TiO20

a) P1, 349.2 Å³ per formula unit, energy above the lowest 0.0 kJ/mol; a = 5.720 Å, b = 5.884 Å, c = 23.849 Å, α = 85.5 °, β = 83.6 °, γ = 61.2 °
   Li: 4 O at 1.90–2.05 Å
   Ti: 6 O at 1.85–2.06 Å, 1 to 2 Mn at 2.82–2.85 Å
   Mn: 6 O at 1.85–2.27 Å, 0 to 1 Ti at 2.82–2.85 Å, 0 to 1 Mn at 2.81 Å
   O: 2 to 3 Mn at 1.85–2.27 Å, 0 to 1 Ti at 1.85–2.06 Å, 1 Li at 1.90–2.05 Å

b) P1, 349.0 Å³ per formula unit, energy above the lowest 7.2 kJ/mol; a = 5.713 Å, b = 5.847 Å, c = 23.948 Å, α = 85.5 °, β = 83.6 °, γ = 61.4 °
   Li: 4 O at 1.89–2.06 Å
   Ti: 6 O at 1.88–2.02 Å, 1 to 2 Mn at 2.81–2.89 Å
   Mn: 6 O at 1.87–2.20 Å, 0 to 2 Ti at 2.81–2.89 Å, 0 to 1 Mn at 2.80 Å
   O: 2 to 3 Mn at 1.87–2.20 Å, 1 Li at 1.89–2.06 Å, 0 to 1 Ti at 1.88–2.02 Å